# Relaxed crystal structure (computed, ±0.05 eV/atom)

### TbFeAl
Space group Amm2 (No. 38), 24 atoms in the conventional cell
Cell: a = 8.746 Å, b = 5.398 Å, c = 9.219 Å
Tb ×4 at 0.3049 0.0000 0.3341
Tb ×4 at 0.1768 0.0000 0.6686
Al ×4 at 0.2376 0.0000 0.9957
Al ×4 at 0.5000 0.2464 0.5882
Fe ×2 at 0.5000 0.0000 0.8345
Fe ×4 at 0.0000 0.7631 0.4115
Fe ×2 at 0.0000 0.0000 0.1694
Volume 54.4 Å³ per formula unit, formation energy -0.299 eV/atom


# Relaxed crystal structures (±0.05 eV per atom)

### Cr2Al
Space group I4/mmm (No. 139), 6 atoms in the conventional cell
Cell: a = 2.993 Å, c = 8.587 Å
Al ×2 at 0.5000 0.5000 0.5000; neighbours 10 Cr at 2.63–2.74 Å, 4 Al at 2.99 Å
Cr ×4 at 0.0000 0.0000 0.3185; neighbours 9 Cr at 2.42–3.12 Å, 5 Al at 2.63–2.74 Å
Volume 38.5 Å³ per formula unit, formation energy -0.28 eV per formula unit

### Mg3Ru2
Space group P4_132 (No. 213), 20 atoms in the conventional cell
Cell: a = 6.906 Å
Mg ×12 at 0.1250 0.7949 0.0449; neighbours 6 Ru at 2.81–2.95 Å, 6 Mg at 2.87–2.91 Å
Ru ×8 at 0.1765 0.1765 0.1765; neighbours 3 Ru at 2.54 Å, 9 Mg at 2.81–2.95 Å
Volume 82.3 Å³ per formula unit, formation energy -0.28 eV per formula unit

### Na2ScNbSiP2O12
Space group Cc (No. 9), 228 atoms in the conventional cell
Cell: a = 15.245 Å, b = 8.855 Å, c = 22.019 Å, β = 90.26 °
Na ×4 at 0.3253 0.3165 0.7572; neighbours 8 O at 2.30–2.80 Å
Na ×4 at 0.6570 0.3016 0.4114; neighbours 8 O at 2.31–2.92 Å
Na ×4 at 0.3480 0.3391 0.0780; neighbours 8 O at 2.35–2.79 Å
Na ×4 at 0.5034 0.4790 0.5048; neighbours 6 O at 2.37–2.64 Å
Na ×4 at 0.3216 0.0051 0.1687; neighbours 6 O at 2.33–2.82 Å
Na ×4 at 0.6665 0.0440 0.8369; neighbours 6 O at 2.36–2.63 Å
Sc ×4 at 0.0027 0.9985 0.6457; neighbours 6 O at 1.93–2.15 Å
Sc ×4 at 0.3302 0.0004 0.3117; neighbours 6 O at 1.99–2.11 Å
Sc ×4 at 0.6670 0.0051 0.9787; neighbours 6 O at 1.94–2.17 Å
Nb ×4 at 0.5003 0.4955 0.3539; neighbours 6 O at 1.91–2.09 Å
Nb ×4 at 0.3368 0.0013 0.0206; neighbours 6 O at 1.93–2.09 Å
Nb ×4 at 0.6666 0.9889 0.6872; neighbours 6 O at 1.88–2.12 Å
Si ×4 at 0.6453 0.6537 0.7523; neighbours 4 O at 1.56–1.68 Å
Si ×4 at 0.3356 0.7011 0.4157; neighbours 4 O at 1.59–1.67 Å
Si ×4 at 0.8129 0.1540 0.0847; neighbours 4 O at 1.58–1.70 Å
P ×4 at 0.3539 0.6509 0.7437; neighbours 4 O at 1.50–1.60 Å
P ×4 at 0.5054 0.2135 0.7507; neighbours 4 O at 1.50–1.59 Å
P ×4 at 0.1853 0.1374 0.4152; neighbours 4 O at 1.50–1.58 Å
P ×4 at 0.4773 0.1466 0.4159; neighbours 4 O at 1.48–1.58 Å
P ×4 at 0.5186 0.1451 0.0821; neighbours 4 O at 1.49–1.58 Å
P ×4 at 0.6677 0.7132 0.0787; neighbours 4 O at 1.50–1.56 Å
O ×4 at 0.3953 0.6132 0.6838; neighbours 1 P at 1.50 Å, 1 Sc at 2.11 Å, 1 Na at 2.47 Å
O ×4 at 0.4787 0.3143 0.6989; neighbours 1 P at 1.50 Å, 1 Sc at 2.04 Å, 1 Na at 2.67 Å
O ×4 at 0.5882 0.5935 0.6984; neighbours 1 Si at 1.56 Å, 1 Sc at 1.93 Å
O ×4 at 0.5938 0.3813 0.3171; neighbours 1 Si at 1.66 Å, 1 Nb at 1.93 Å, 1 Na at 2.39 Å
O ×4 at 0.5189 0.6796 0.3079; neighbours 1 P at 1.59 Å, 1 Nb at 1.94 Å
O ×4 at 0.9102 0.9217 0.2975; neighbours 1 P at 1.60 Å, 1 Nb at 1.96 Å, 1 Na at 2.80 Å
O ×4 at 0.2295 0.1067 0.3558; neighbours 1 P at 1.50 Å, 1 Sc at 2.05 Å
O ×4 at 0.3231 0.8075 0.3583; neighbours 1 Si at 1.59 Å, 1 Sc at 1.99 Å, 2 Na at 2.48–2.79 Å
O ×4 at 0.4232 0.0998 0.3630; neighbours 1 P at 1.48 Å, 1 Sc at 2.01 Å
O ×4 at 0.4256 0.8944 0.9757; neighbours 1 P at 1.58 Å, 1 Nb at 1.93 Å
O ×4 at 0.3489 0.1911 0.9775; neighbours 1 Si at 1.67 Å, 1 Nb at 1.94 Å, 1 Na at 2.57 Å
O ×4 at 0.2407 0.9365 0.9679; neighbours 1 P at 1.58 Å, 1 Nb at 1.95 Å, 1 Na at 2.92 Å
O ×4 at 0.5656 0.0941 0.0269; neighbours 1 P at 1.49 Å, 1 Sc at 2.04 Å
O ×4 at 0.6555 0.7878 0.0175; neighbours 1 P at 1.51 Å, 1 Sc at 2.11 Å, 1 Na at 2.47 Å
O ×4 at 0.7584 0.0665 0.0348; neighbours 1 Si at 1.58 Å, 1 Sc at 1.94 Å, 1 Na at 2.61 Å
O ×4 at 0.7567 0.8781 0.6498; neighbours 1 Si at 1.70 Å, 1 Nb at 1.88 Å, 1 Na at 2.64 Å
O ×4 at 0.6810 0.1661 0.6297; neighbours 1 P at 1.56 Å, 1 Nb at 2.03 Å, 1 Na at 2.79 Å
O ×4 at 0.5688 0.9134 0.6402; neighbours 1 P at 1.58 Å, 1 Nb at 1.93 Å
O ×4 at 0.9084 0.9170 0.5862; neighbours 1 Si at 1.59 Å, 1 Sc at 2.07 Å, 2 Na at 2.35–2.37 Å
O ×4 at 0.5930 0.3922 0.5909; neighbours 1 P at 1.50 Å, 1 Sc at 2.06 Å, 1 Na at 2.46 Å
O ×4 at 0.5055 0.6856 0.5838; neighbours 1 P at 1.51 Å, 1 Sc at 2.15 Å, 2 Na at 2.41–2.52 Å
O ×4 at 0.0967 0.0510 0.4178; neighbours 1 P at 1.55 Å, 1 Nb at 2.09 Å, 2 Na at 2.40–2.47 Å
O ×4 at 0.4239 0.5962 0.4092; neighbours 1 Si at 1.64 Å, 1 Nb at 1.91 Å, 1 Na at 2.64 Å
O ×4 at 0.4871 0.3213 0.4160; neighbours 1 P at 1.55 Å, 1 Nb at 2.07 Å, 2 Na at 2.41–2.60 Å
O ×4 at 0.2448 0.9029 0.2504; neighbours 1 Si at 1.60 Å, 1 Sc at 2.06 Å, 2 Na at 2.30–2.33 Å
O ×4 at 0.4315 0.8955 0.2619; neighbours 1 P at 1.50 Å, 1 Sc at 2.11 Å, 2 Na at 2.48–2.82 Å
O ×4 at 0.3424 0.1824 0.2511; neighbours 1 P at 1.50 Å, 1 Sc at 2.10 Å, 1 Na at 2.42 Å
O ×4 at 0.4259 0.0708 0.0844; neighbours 1 P at 1.56 Å, 1 Nb at 2.04 Å, 2 Na at 2.52–2.66 Å
O ×4 at 0.2559 0.1236 0.0788; neighbours 1 P at 1.56 Å, 1 Nb at 2.09 Å, 2 Na at 2.37–2.45 Å
O ×4 at 0.3146 0.8378 0.0763; neighbours 1 Si at 1.64 Å, 1 Nb at 1.93 Å, 1 Na at 2.52 Å
O ×4 at 0.5679 0.9220 0.9162; neighbours 1 P at 1.51 Å, 1 Sc at 2.17 Å, 2 Na at 2.40–2.55 Å
O ×4 at 0.7504 0.9032 0.9191; neighbours 1 Si at 1.60 Å, 1 Sc at 2.04 Å, 2 Na at 2.31–2.54 Å
O ×4 at 0.6714 0.1970 0.9245; neighbours 1 P at 1.50 Å, 1 Sc at 2.08 Å, 1 Na at 2.36 Å
O ×4 at 0.7647 0.0668 0.7483; neighbours 1 P at 1.55 Å, 1 Nb at 2.12 Å, 2 Na at 2.41–2.47 Å
O ×4 at 0.5929 0.1319 0.7414; neighbours 1 P at 1.53 Å, 1 Nb at 2.07 Å, 1 Na at 2.50 Å
O ×4 at 0.6511 0.8430 0.7493; neighbours 1 Si at 1.68 Å, 1 Nb at 1.90 Å, 2 Na at 2.63–2.67 Å
Volume 247.7 Å³ per formula unit, formation energy -54.93 eV per formula unit